## Isostructural Pm2AgJ, J = Ga, In and Tl, Fm-3m (No. 225) (computed, ±0.05 eV/atom)

compound  a (Å)  formation energy (eV/atom)
Pm2AgGa   7.307  -0.461
Pm2AgIn   7.508  -0.430
Pm2AgTl   7.520  -0.411


## Isostructural Pm2AgR, R = Si, Ge and Sn, Fm-3m (No. 225) (±0.05 eV per atom)

compound  a (Å)  volume per formula unit (Å³)  R–Pm distance (Å)  formation energy (eV per formula unit)
Pm2AgSi   7.220  94.1                          3.13               -1.91
Pm2AgGe   7.258  95.6                          3.14               -2.34
Pm2AgSn   7.469  104.2                         3.23               -2.43


## Relaxed crystal structures (±1.2 kcal/mol per atom)

MgPm2Al
Space group Fm-3m (No. 225), 16 atoms in the conventional cell
Cell: a = 7.445 Å
Pm ×8 at 0.7500 0.2500 0.2500
Mg ×4 at 0.0000 0.5000 0.0000
Al ×4 at 0.0000 0.5000 0.5000
Volume 103.2 Å³ per formula unit, formation energy -29 kcal/mol
Same arrangement of atoms: Sr2TlIn, Ho2HgTl, Eu2ZnIn, Er2PtCu

Li2Ge7O15
Space group Pca2_1 (No. 29), 96 atoms in the conventional cell
Cell: a = 16.615 Å, b = 7.354 Å, c = 9.641 Å
Li ×4 at 0.7434 0.7393 0.9922
Li ×4 at 0.0101 0.7660 0.7494
Ge ×4 at 0.8368 0.7489 0.7488
Ge ×4 at 0.1911 0.9598 0.7523
Ge ×4 at 0.9122 0.0390 0.9656
Ge ×4 at 0.9037 0.0398 0.5281
Ge ×4 at 0.3071 0.5373 0.2509
Ge ×4 at 0.5925 0.4659 0.0339
Ge ×4 at 0.5923 0.4669 0.4702
O ×4 at 0.2355 0.7490 0.7801
O ×4 at 0.1667 0.0076 0.5802
O ×4 at 0.0986 0.9486 0.8443
O ×4 at 0.0016 0.9733 0.5717
O ×4 at 0.9172 0.8903 0.8288
O ×4 at 0.9114 0.2546 0.8929
O ×4 at 0.8334 0.8896 0.5892
O ×4 at 0.7540 0.8839 0.8272
O ×4 at 0.3435 0.4427 0.4059
O ×4 at 0.3939 0.5798 0.1489
O ×4 at 0.4995 0.5763 0.4492
O ×4 at 0.5787 0.6114 0.1717
O ×4 at 0.6247 0.2532 0.0869
O ×4 at 0.6682 0.6022 0.4074
O ×4 at 0.7407 0.6002 0.1637
Volume 294.5 Å³ per formula unit, formation energy -1129 kcal/mol

NaErSe2
Space group R-3m (No. 166), 12 atoms in the conventional cell
Cell: a = 4.094 Å, c = 20.517 Å
Na ×3 at 0.6667 0.3333 0.8333
Er ×3 at 0.0000 0.0000 0.0000
Se ×6 at 0.3333 0.6667 0.9235
Volume 99.3 Å³ per formula unit, formation energy -183 kcal/mol
Same arrangement of atoms: MgVS2, CoMnSe2, Sr2HN, SrMgO2

NdOs2B2
Space group Fddd (No. 70), 40 atoms in the conventional cell, origin choice 2
Cell: a = 6.556 Å, b = 9.043 Å, c = 10.008 Å
Nd ×8 at 0.3750 0.8750 0.8750
B ×16 at 0.8750 0.1882 0.3750
Os ×16 at 0.8750 0.3750 0.5110
Volume 74.2 Å³ per formula unit, formation energy -45 kcal/mol


## Crystal structures of Mg16PmAl12 (±19 kJ/mol)

1) I-43m, 581.7 Å³ per formula unit, energy above the lowest 0.0 kJ/mol; a = 10.518 Å
   Pm: 12 Al at 3.22 Å, 4 Mg at 3.28 Å
   Mg: 5 to 6 Al at 2.84–3.17 Å, 6 to 8 Mg at 3.02–3.50 Å, 0 to 1 Pm at 3.28 Å
   Al: 3 Al at 2.70–2.79 Å, 7 Mg at 2.84–3.17 Å, 1 Pm at 3.22 Å
2) R3m, 583.6 Å³ per formula unit, energy above the lowest 23.2 kJ/mol; a = 15.083 Å, c = 8.887 Å
   Pm: 7 Mg at 3.10–3.55 Å, 9 Al at 3.23 Å
   Mg: 4 to 12 Al at 2.79–3.22 Å, 0 to 1 Pm at 3.10–3.55 Å, 3 to 7 Mg at 3.05–3.41 Å
   Al: 3 Al at 2.66–2.80 Å, 6 to 8 Mg at 2.79–3.22 Å, 0 to 1 Pm at 3.23 Å


## Crystal structures of PmAs3 (±7 meV/atom)

A) C2/m, 85.5 Å³ per formula unit, energy above the lowest 0 meV/atom
   Pm: 12 As at 2.94–3.32 Å, 4 Pm at 4.07–4.25 Å
   As: 3 As at 2.57–2.82 Å, 4 Pm at 3.17–3.32 Å
   As: 2 As at 2.82 Å, 4 Pm at 2.94 Å
B) Pm-3m, 82.1 Å³ per formula unit, energy above the lowest 36 meV/atom
   Pm: 12 As at 3.07 Å, 6 Pm at 4.35 Å
   As: 4 Pm at 3.07 Å


## Crystal structures of Pm3Au (±0.6 kcal/mol)

1) I4/mmm, 104.6 Å³ per formula unit, energy above the lowest 12.0 kcal/mol; a = 4.566 Å, c = 10.038 Å
   Pm (0.000, 0.500, 0.250): 12 Pm at 3.23–4.57 Å, 4 Au at 3.39 Å
   Pm (0.500, 0.500, 0.000): 4 Au at 3.23 Å, 12 Pm at 3.39–4.57 Å
   Au (0.500, 0.500, 0.500): 12 Pm at 3.23–3.39 Å
2) P6_3/m, 111.3 Å³ per formula unit, energy above the lowest 0.0 kcal/mol; a = 7.017 Å, c = 5.222 Å
   Pm (0.258, 0.352, 0.250): 4 Au at 2.94–4.08 Å, 10 Pm at 3.43–3.95 Å
   Au (0.333, 0.667, 0.750): 12 Pm at 2.94–4.08 Å


## Crystal structures of PmAu3

A) Fm-3m, 80.7 Å³ per formula unit, relative energy 1.1 kcal/mol; a = 6.858 Å
   Pm (0.000, 0.000, 0.500): 14 Au at 2.97–3.43 Å, 12 Pm at 4.85 Å
   Au (0.750, 0.750, 0.750): 4 Pm at 2.97 Å, 4 Au at 2.97 Å
   Au (0.000, 0.000, 0.000): 8 Au at 2.97 Å, 6 Pm at 3.43 Å

B) P6_3/mmc, 81.0 Å³ per formula unit, relative energy 0.0 kcal/mol; a = 6.273 Å, c = 4.755 Å
   Pm (0.667, 0.333, 0.250): 12 Au at 3.07–3.14 Å, 8 Pm at 4.33–4.76 Å
   Au (0.845, 0.155, 0.750): 8 Au at 2.91–3.35 Å, 4 Pm at 3.07–3.14 Å


## Isostructural PmAu2G, G = Al, Ga, In and Tl, Fm-3m (No. 225) (±1.2 kcal/mol per atom)

| compound | a (Å) | volume per formula unit (Å³) | G–Au distance (Å) | formation energy (kcal/mol) |
| --- | --- | --- | --- | --- |
| PmAu2Al | 6.841 | 80.0 | 2.96 | -58 |
| PmAu2Ga | 6.841 | 80.0 | 2.96 | -56 |
| PmAu2In | 6.957 | 84.2 | 3.01 | -66 |
| PmAu2Tl | 7.023 | 86.6 | 3.04 | -53 |